## Lowest-energy products of mixtures of solids, 0 K (calculated, machine-learned potential)

Dy2Se3 + ZnSe: no products of lower energy found
5 Ce2Te3 + 2 IrTe2 ⟶ 2 Ir + Ce10Te19   -6 ± 30 kcal/mol
Lu2Te3 + 2 Sc ⟶ 2 LuTe + Sc2Te   -5 ± 6 kcal/mol
TmI3 + Tc: no products of lower energy found
WCl6 + NiCl2: no products of lower energy found
PbO + Yb2O3: no products of lower energy found
SiI4 + 4 Ag ⟶ Si + 4 AgI   -10 ± 4 kcal/mol
SmF3 + SbF3: no products of lower energy found
NiO + RuO2: no products of lower energy found
PuSe2 + Np2Se5: no products of lower energy found